## Crystal structures (calculated, from a machine-learned potential, ±3 kJ/mol per atom)

LiMnP3O9
Space group Cc (No. 9), 168 atoms in the conventional cell
Cell: a = 13.786 Å, b = 19.233 Å, c = 9.724 Å, β = 127.98 °
Li ×4 at 0.7366 0.5350 0.2120; neighbours 5 O at 1.96–2.30 Å
Li ×4 at 0.2826 0.5821 0.6125; neighbours 5 O at 1.97–2.35 Å
Li ×4 at 0.9623 0.6441 0.9411; neighbours 5 O at 1.92–2.19 Å
Mn ×4 at 0.3186 0.7417 0.5372; neighbours 6 O at 2.08–2.30 Å
Mn ×4 at 0.3525 0.9048 0.0727; neighbours 6 O at 2.12–2.22 Å
Mn ×4 at 0.3496 0.5829 0.0731; neighbours 6 O at 2.09–2.23 Å
P ×4 at 0.6185 0.5249 0.8586; neighbours 4 O at 1.47–1.60 Å
P ×4 at 0.4825 0.6341 0.8851; neighbours 4 O at 1.48–1.61 Å
P ×4 at 0.9981 0.5153 0.4212; neighbours 4 O at 1.48–1.60 Å
P ×4 at 0.6871 0.6925 0.2141; neighbours 4 O at 1.47–1.61 Å
P ×4 at 0.6858 0.6407 0.7210; neighbours 4 O at 1.47–1.62 Å
P ×4 at 0.5948 0.8064 0.3206; neighbours 4 O at 1.47–1.63 Å
P ×4 at 0.4716 0.6994 0.3737; neighbours 4 O at 1.47–1.63 Å
P ×4 at 0.2102 0.5350 0.2559; neighbours 4 O at 1.47–1.63 Å
P ×4 at 0.0627 0.6339 0.2825; neighbours 4 O at 1.48–1.62 Å
O ×4 at 0.5971 0.5842 0.9517; neighbours 2 P at 1.59 Å, 1 Li at 2.24 Å
O ×4 at 0.5043 0.5116 0.2245; neighbours 1 P at 1.47 Å, 1 Mn at 2.18 Å
O ×4 at 0.7130 0.6222 0.2967; neighbours 1 P at 1.50 Å, 1 Li at 1.98 Å, 1 Mn at 2.19 Å
O ×4 at 0.6678 0.5625 0.7649; neighbours 2 P at 1.60–1.62 Å, 1 Li at 2.30 Å
O ×4 at 0.4291 0.6575 0.7060; neighbours 1 P at 1.48 Å, 1 Mn at 2.14 Å, 1 Li at 2.18 Å
O ×4 at 0.1301 0.5245 0.6076; neighbours 2 P at 1.60–1.63 Å, 1 Li at 2.35 Å
O ×4 at 0.5533 0.6926 0.0267; neighbours 2 P at 1.57–1.61 Å
O ×4 at 0.7260 0.5118 0.5158; neighbours 1 P at 1.50 Å, 1 Li at 2.03 Å, 1 Mn at 2.18 Å
O ×4 at 0.2791 0.7784 0.6995; neighbours 1 P at 1.47 Å, 1 Mn at 2.08 Å
O ×4 at 0.5691 0.6472 0.5257; neighbours 2 P at 1.57–1.60 Å
O ×4 at 0.2419 0.5119 0.4256; neighbours 1 P at 1.49 Å, 1 Li at 2.05 Å, 1 Mn at 2.23 Å
O ×4 at 0.9933 0.5774 0.3107; neighbours 2 P at 1.58 Å
O ×4 at 0.3704 0.7127 0.3826; neighbours 1 P at 1.47 Å, 1 Mn at 2.10 Å
O ×4 at 0.4468 0.6721 0.2130; neighbours 1 P at 1.48 Å, 1 Mn at 2.09 Å
O ×4 at 0.9886 0.5513 0.8371; neighbours 1 P at 1.48 Å, 1 Li at 2.19 Å, 1 Mn at 2.21 Å
O ×4 at 0.4838 0.8262 0.1433; neighbours 1 P at 1.49 Å, 1 Mn at 2.12 Å
O ×4 at 0.1854 0.8096 0.3360; neighbours 1 P at 1.47 Å, 1 Mn at 2.12 Å
O ×4 at 0.6667 0.7427 0.3206; neighbours 2 P at 1.56 Å
O ×4 at 0.9002 0.5284 0.4397; neighbours 1 P at 1.49 Å, 1 Li at 1.96 Å, 1 Mn at 2.19 Å
O ×4 at 0.7969 0.6376 0.7275; neighbours 1 P at 1.49 Å, 1 Li at 1.92 Å, 1 Mn at 2.22 Å
O ×4 at 0.1053 0.5933 0.1822; neighbours 2 P at 1.61 Å, 1 Li at 2.16 Å
O ×4 at 0.3908 0.5966 0.8918; neighbours 1 P at 1.49 Å, 1 Li at 2.17 Å, 1 Mn at 2.18 Å
O ×4 at 0.6847 0.8600 0.4362; neighbours 1 P at 1.47 Å, 1 Mn at 2.10 Å
O ×4 at 0.4683 0.8188 0.6433; neighbours 1 P at 1.48 Å, 1 Li at 2.05 Å, 1 Mn at 2.21 Å
O ×4 at 0.3090 0.5558 0.2482; neighbours 1 P at 1.47 Å, 1 Mn at 2.16 Å
O ×4 at 0.5474 0.7720 0.4234; neighbours 2 P at 1.63 Å, 1 Li at 2.06 Å
O ×4 at 0.1734 0.6576 0.4545; neighbours 1 P at 1.48 Å, 1 Li at 1.97 Å, 1 Mn at 2.30 Å
Volume 169.4 Å³ per formula unit, formation energy -3335 kJ/mol

---

Na2Sn4Ta4Si7S5O48
Space group P1 (No. 1), 210 atoms in the conventional cell
Cell: a = 8.630 Å, b = 14.986 Å, c = 22.494 Å, α = 89.53 °, β = 89.86 °, γ = 89.95 °
Na: neighbours 5 to 7 O at 2.25–3.05 Å
Ta: neighbours 6 O at 1.82–2.26 Å
Si: neighbours 4 O at 1.57–1.67 Å
Sn: neighbours 6 O at 1.90–2.23 Å
S: neighbours 4 O at 1.44–1.50 Å
O: neighbours 0 to 1 Si at 1.57–1.67 Å, 0 to 1 Sn at 1.90–2.23 Å, 0 to 1 Na at 2.25–3.05 Å, 0 to 1 Ta at 1.82–2.26 Å, 0 to 1 S at 1.44–1.50 Å
Volume 969.7 Å³ per formula unit, formation energy -16106 kJ/mol

---

Na8Zn2La2Si3S3O24
Space group P1 (No. 1), 126 atoms in the conventional cell
Cell: a = 9.190 Å, b = 9.210 Å, c = 22.249 Å, α = 87.87 °, β = 86.34 °, γ = 61.81 °
Na: neighbours 4 to 7 O at 2.17–3.04 Å
La: neighbours 7 to 9 O at 2.24–3.20 Å
Zn: neighbours 3 to 5 O at 1.86–2.33 Å
Si: neighbours 4 O at 1.60–1.67 Å
S: neighbours 4 O at 1.45–1.50 Å
O: neighbours 0 to 1 Si at 1.60–1.67 Å, 0 to 1 Zn at 1.86–2.33 Å, 1 to 4 Na at 2.17–3.04 Å, 0 to 1 La at 2.24–3.20 Å, 0 to 1 S at 1.45–1.50 Å
Volume 552.1 Å³ per formula unit, formation energy -9897 kJ/mol

---

La5Ta22O62
Space group P1 (No. 1), 89 atoms in the conventional cell
Cell: a = 7.655 Å, b = 12.226 Å, c = 12.698 Å, α = 92.18 °, β = 107.53 °, γ = 90.04 °
La: neighbours 10 to 12 O at 2.49–3.18 Å
Ta: neighbours 6 to 7 O at 1.84–2.12 Å
O: neighbours 2 to 3 Ta at 1.84–2.12 Å, 0 to 2 La at 2.49–3.18 Å
Volume 1132.3 Å³ per formula unit, formation energy -27664 kJ/mol


## Crystal structures (±5 kJ/mol per atom)

NdCuAl
Space group P-62m (No. 189), 9 atoms in the conventional cell
Cell: a = 7.113 Å, c = 4.113 Å
Nd ×3 at 0.4194 0.4194 0.0000; neighbours 6 Cu at 2.96–4.13 Å, 6 Al at 3.23–3.31 Å, 6 Nd at 3.69–4.11 Å
Al ×3 at 0.7698 0.7698 0.5000; neighbours 4 Cu at 2.63–2.81 Å, 2 Al at 2.84 Å, 6 Nd at 3.23–3.31 Å
Cu ×2 at 0.6667 0.3333 0.5000; neighbours 3 Al at 2.81 Å, 6 Nd at 2.96 Å
Cu ×1 at 0.0000 0.0000 0.0000; neighbours 6 Al at 2.63 Å, 6 Nd at 2.98–4.13 Å
Volume 60.1 Å³ per formula unit, formation energy -123 kJ/mol

CoPr6Br10
Space group P-1 (No. 2), 17 atoms in the conventional cell
Cell: a = 7.479 Å, b = 9.027 Å, c = 9.385 Å, α = 109.74 °, β = 107.54 °, γ = 96.89 °
Pr ×2 at 0.3857 0.1978 0.1505; neighbours 5 Br at 2.90–3.10 Å
Pr ×2 at 0.0176 0.8924 0.6838; neighbours 5 Br at 2.90–3.10 Å
Pr ×2 at 0.1167 0.7642 0.0395; neighbours 5 Br at 2.99–3.11 Å
Co ×1 at 0.0000 0.0000 0.0000
Br ×2 at 0.4462 0.0857 0.8219; neighbours 4 Pr at 3.04–3.10 Å
Br ×2 at 0.7327 0.5307 0.9186; neighbours 3 Pr at 2.91–3.11 Å
Br ×2 at 0.9048 0.1780 0.6326; neighbours 3 Pr at 2.95–3.07 Å
Br ×2 at 0.6140 0.7177 0.5226; neighbours 2 Pr at 2.90 Å
Br ×2 at 0.8167 0.3769 0.2752; neighbours 3 Pr at 2.94–3.09 Å
Volume 551.0 Å³ per formula unit, formation energy -2880 kJ/mol

CH3AsF6O2
Space group Pbca (No. 61), 104 atoms in the conventional cell
Cell: a = 7.718 Å, b = 9.405 Å, c = 15.745 Å
As ×8 at 0.8564 0.5045 0.6491; neighbours 6 F at 1.71–1.75 Å
H ×8 at 0.7399 0.8172 0.0029; neighbours 1 O at 0.99 Å
H ×8 at 0.9304 0.6349 0.8538; neighbours 1 O at 0.98 Å
H ×8 at 0.7008 0.7656 0.8256; neighbours 1 C at 1.08 Å
C ×8 at 0.7541 0.7576 0.8891; neighbours 1 H at 1.08 Å, 2 O at 1.26 Å
O ×8 at 0.6806 0.8268 0.9473; neighbours 1 H at 0.99 Å, 1 C at 1.26 Å
O ×8 at 0.8870 0.6827 0.9049; neighbours 1 H at 0.98 Å, 1 C at 1.27 Å
F ×8 at 0.8445 0.6632 0.5919; neighbours 1 As at 1.75 Å
F ×8 at 0.8502 0.4123 0.5554; neighbours 1 As at 1.71 Å
F ×8 at 0.8722 0.3506 0.7068; neighbours 1 As at 1.71 Å
F ×8 at 0.8646 0.6046 0.7411; neighbours 1 As at 1.73 Å
F ×8 at 0.0791 0.5130 0.6425; neighbours 1 As at 1.72 Å
F ×8 at 0.6345 0.5008 0.6554; neighbours 1 As at 1.72 Å
Volume 142.9 Å³ per formula unit, formation energy -2169 kJ/mol

CeTh2S3
Space group P-3m1 (No. 164), 6 atoms in the conventional cell
Cell: a = 4.013 Å, c = 9.871 Å
Ce ×1 at 0.0000 0.0000 0.0000; neighbours 6 S at 2.85 Å
Th ×2 at 0.3333 0.6667 0.6646; neighbours 6 S at 2.83–2.85 Å
S ×2 at 0.3333 0.6667 0.1678; neighbours 3 Th at 2.85 Å, 3 Ce at 2.85 Å
S ×1 at 0.0000 0.0000 0.5000; neighbours 6 Th at 2.83 Å
Volume 137.7 Å³ per formula unit, formation energy -1245 kJ/mol